Crystal structures (computed, ±0.05 eV per atom)

### Sr3Cu2Fe2Se2O5
Space group I4/mmm (No. 139), 28 atoms in the conventional cell
Cell: a = 3.941 Å, c = 26.840 Å
Sr ×2 at 0.0000 0.0000 0.5000
Sr ×4 at 0.0000 0.0000 0.3628
Fe ×4 at 0.0000 0.0000 0.0696
Cu ×4 at 0.5000 0.0000 0.2500
Se ×4 at 0.5000 0.5000 0.3070
O ×2 at 0.5000 0.5000 0.5000
O ×8 at 0.5000 0.0000 0.0789
Volume 208.4 Å³ per formula unit, formation energy -27.95 eV per formula unit

### Li5Co5Mn2O12
Space group C2 (No. 5), 48 atoms in the conventional cell
Cell: a = 4.970 Å, b = 8.717 Å, c = 9.674 Å, β = 100.86 °
Li ×4 at 0.7477 0.5838 0.7549
Li ×4 at 0.2488 0.9139 0.2460
Li ×2 at 0.5000 0.5826 0.0000
Mn ×2 at 0.0000 0.7513 0.0000
Mn ×2 at 0.5000 0.7470 0.5000
Co ×2 at 0.0000 0.9154 0.5000
Co ×4 at 0.7464 0.7457 0.2453
Co ×2 at 0.0000 0.5789 0.5000
Co ×2 at 0.5000 0.9199 0.0000
O ×4 at 0.8580 0.7467 0.6191
O ×4 at 0.8958 0.5899 0.1122
O ×4 at 0.6116 0.5933 0.3793
O ×4 at 0.1358 0.9054 0.8868
O ×4 at 0.3872 0.9003 0.6181
O ×4 at 0.3645 0.7646 0.1103
Volume 205.8 Å³ per formula unit, formation energy -42.75 eV per formula unit

### MoW3Te2Se2S4
Space group P3m1 (No. 156), 12 atoms in the conventional cell
Cell: a = 3.267 Å, c = 34.511 Å
Te ×1 at 0.6667 0.3333 0.7148
Te ×1 at 0.6667 0.3333 0.6043
Mo ×1 at 0.0000 0.0000 0.2792
W ×1 at 0.6667 0.3333 0.1038
W ×1 at 0.6667 0.3333 0.4604
W ×1 at 0.0000 0.0000 0.6596
Se ×1 at 0.0000 0.0000 0.4118
Se ×1 at 0.0000 0.0000 0.5090
S ×1 at 0.6667 0.3333 0.3234
S ×1 at 0.0000 0.0000 0.0594
S ×1 at 0.0000 0.0000 0.1482
S ×1 at 0.6667 0.3333 0.2350
Volume 319.0 Å³ per formula unit, formation energy -6.94 eV per formula unit

### Sr2CaNbO6
Space group Pc (No. 7), 20 atoms in the conventional cell
Cell: a = 5.927 Å, b = 5.711 Å, c = 10.165 Å, β = 124.52 °
Sr ×2 at 0.2569 0.8034 0.7510
Sr ×2 at 0.7869 0.2245 0.7466
Ca ×2 at 0.4997 0.2702 0.0021
Nb ×2 at 0.0272 0.7269 0.0018
O ×2 at 0.7623 0.0005 0.4727
O ×2 at 0.1546 0.5808 0.5159
O ×2 at 0.3045 0.0669 0.5290
O ×2 at 0.6739 0.3785 0.4791
O ×2 at 0.8416 0.2659 0.2676
O ×2 at 0.1920 0.2479 0.7342
Volume 141.8 Å³ per formula unit, formation energy -30.06 eV per formula unit

### K3LuP2O8
Space group P2_1/m (No. 11), 28 atoms in the conventional cell
Cell: a = 7.616 Å, b = 5.582 Å, c = 9.334 Å, β = 91.93 °
K ×2 at 0.2194 0.2500 0.0770
K ×2 at 0.6843 0.2500 0.4231
K ×2 at 0.4991 0.2500 0.7958
Lu ×2 at 0.9760 0.2500 0.7334
P ×2 at 0.2163 0.2500 0.4282
P ×2 at 0.2285 0.7500 0.9017
O ×2 at 0.0469 0.2500 0.5126
O ×2 at 0.3734 0.2500 0.5318
O ×4 at 0.2191 0.0260 0.3297
O ×4 at 0.1561 0.9761 0.8242
O ×2 at 0.1634 0.7500 0.0568
O ×2 at 0.4276 0.7500 0.9001
Volume 198.3 Å³ per formula unit, formation energy -40.92 eV per formula unit

### LaAgSb2
Space group P4/nmm (No. 129), 8 atoms in the conventional cell, origin choice 2
Cell: a = 4.369 Å, c = 10.778 Å
La ×2 at 0.2500 0.2500 0.2610
Ag ×2 at 0.2500 0.7500 0.0000
Sb ×2 at 0.2500 0.2500 0.8307
Sb ×2 at 0.2500 0.7500 0.5000
Volume 102.9 Å³ per formula unit, formation energy -3.46 eV per formula unit